Polymorphs of NaNi2O3 (computed, from a machine-learned potential, ±7 meV/atom)

a) C2, 56.2 Å³ per formula unit, relative energy 7 meV/atom
   Na: 6 O at 2.20–2.30 Å
   Ni: 6 O at 1.88–2.27 Å
   O: 4 Ni at 1.88–2.27 Å, 2 Na at 2.20–2.30 Å

b) P-3m1, 57.0 Å³ per formula unit, relative energy 12 meV/atom
   Na: 6 O at 2.33 Å
   Ni: 6 O at 1.96–2.10 Å
   O: 3 to 6 Ni at 1.96–2.10 Å, 0 to 3 Na at 2.33 Å

c) C2, 56.2 Å³ per formula unit, relative energy 2 meV/atom
   Na: 6 O at 2.21–2.34 Å
   Ni: 6 O at 1.88–2.24 Å
   O: 4 Ni at 1.88–2.24 Å, 2 Na at 2.21–2.34 Å

d) P2_1, 56.3 Å³ per formula unit, relative energy 0 meV/atom
   Na: 6 O at 2.19–2.37 Å
   Ni: 6 O at 1.88–2.28 Å
   O: 4 Ni at 1.88–2.28 Å, 2 Na at 2.19–2.37 Å

Polymorphs of NaNi3 (±3 kJ/mol)

A) Pm-3m, 50.6 Å³ per formula unit, energy above the lowest 0.0 kJ/mol; a = 3.698 Å
   Na (0.500, 0.500, 0.500): 12 Ni at 2.61 Å, 6 Na at 3.70 Å
   Ni (0.500, 0.000, 0.000): 4 Na at 2.61 Å, 8 Ni at 2.61 Å

B) I4/mmm, 50.6 Å³ per formula unit, energy above the lowest 2.4 kJ/mol; a = 3.748 Å, c = 7.202 Å
   Na (0.000, 0.000, 0.000): 14 Ni at 2.60–3.60 Å, 4 Na at 3.75 Å
   Ni (0.500, 0.000, 0.750): 4 Na at 2.60 Å, 8 Ni at 2.60–2.65 Å
   Ni (0.500, 0.500, 0.000): 8 Ni at 2.60 Å, 6 Na at 2.65–3.60 Å